Relaxed crystal structures (computed, ±5 kJ/mol per atom)

### Zr2As3Se
Space group P4mm (No. 99), 6 atoms in the conventional cell
Cell: a = 3.777 Å, c = 7.997 Å
Zr ×1 at 0.0000 0.0000 0.7354; neighbours 4 Se at 2.82 Å, 5 As at 2.83–2.85 Å
Zr ×1 at 0.5000 0.5000 0.2665; neighbours 8 As at 2.82–2.85 Å, 1 Se at 2.83 Å
As ×2 at 0.0000 0.5000 0.9994; neighbours 4 As at 2.67 Å, 4 Zr at 2.83–2.85 Å
As ×1 at 0.0000 0.0000 0.3789; neighbours 5 Zr at 2.82–2.85 Å
Se ×1 at 0.5000 0.5000 0.6205; neighbours 5 Zr at 2.82 Å
Volume 114.1 Å³ per formula unit, formation energy -642 kJ/mol
Same arrangement of atoms: U2As3Se, Zr2P3S

---

### Na2CaHfSiS2O12
Space group Cc (No. 9), 228 atoms in the conventional cell
Cell: a = 15.882 Å, b = 8.896 Å, c = 22.851 Å, β = 92.23 °
Na ×4 at 0.3262 0.3318 0.2390; neighbours 8 O at 2.30–2.89 Å
Na ×4 at 0.4783 0.8376 0.5882; neighbours 6 O at 2.24–2.99 Å
Na ×4 at 0.0153 0.3060 0.9173; neighbours 7 O at 2.23–2.81 Å
Na ×4 at 0.3787 0.6476 0.4741; neighbours 7 O at 2.21–3.02 Å
Na ×4 at 0.1340 0.4899 0.8297; neighbours 6 O at 2.28–2.94 Å
Na ×4 at 0.2146 0.1214 0.1290; neighbours 6 O at 2.33–2.98 Å
Ca ×4 at 0.0122 0.0088 0.3614; neighbours 6 O at 2.15–2.53 Å
Ca ×4 at 0.1632 0.4860 0.6829; neighbours 6 O at 2.15–2.41 Å
Ca ×4 at 0.3404 0.9848 0.0222; neighbours 6 O at 2.21–2.37 Å
Hf ×4 at 0.0002 0.9992 0.6544; neighbours 6 O at 1.92–2.26 Å
Hf ×4 at 0.1723 0.4978 0.9792; neighbours 6 O at 1.99–2.19 Å
Hf ×4 at 0.3451 0.0091 0.3182; neighbours 6 O at 1.93–2.23 Å
Si ×4 at 0.0050 0.7098 0.2633; neighbours 4 O at 1.58–1.69 Å
Si ×4 at 0.3159 0.6426 0.5920; neighbours 4 O at 1.59–1.67 Å
Si ×4 at 0.4827 0.1270 0.9283; neighbours 4 O at 1.58–1.68 Å
S ×4 at 0.3689 0.6569 0.2506; neighbours 4 O at 1.44–1.50 Å
S ×4 at 0.1577 0.1505 0.2568; neighbours 4 O at 1.43–1.49 Å
S ×4 at 0.1609 0.2048 0.5797; neighbours 4 O at 1.44–1.50 Å
S ×4 at 0.0360 0.6805 0.5709; neighbours 4 O at 1.44–1.50 Å
S ×4 at 0.3186 0.6969 0.9130; neighbours 4 O at 1.44–1.50 Å
S ×4 at 0.2043 0.1564 0.9142; neighbours 4 O at 1.45–1.51 Å
O ×4 at 0.0265 0.7795 0.3260; neighbours 1 Si at 1.59 Å, 1 Ca at 2.21 Å, 2 Na at 2.23–2.94 Å
O ×4 at 0.4010 0.5499 0.2939; neighbours 1 S at 1.45 Å, 1 Ca at 2.33 Å, 1 Na at 2.58 Å
O ×4 at 0.1106 0.1168 0.3074; neighbours 1 S at 1.43 Å, 1 Ca at 2.24 Å
O ×4 at 0.4890 0.6569 0.7111; neighbours 1 Si at 1.69 Å, 1 Hf at 1.92 Å, 1 Na at 2.69 Å
O ×4 at 0.1125 0.9020 0.7020; neighbours 1 S at 1.49 Å, 1 Hf at 2.23 Å, 1 Na at 2.38 Å
O ×4 at 0.4247 0.3464 0.6990; neighbours 1 S at 1.50 Å, 1 Hf at 2.10 Å
O ×4 at 0.2040 0.2865 0.6264; neighbours 1 S at 1.44 Å, 1 Ca at 2.30 Å
O ×4 at 0.0569 0.5586 0.6118; neighbours 1 S at 1.46 Å, 1 Na at 2.38 Å, 1 Ca at 2.39 Å
O ×4 at 0.2600 0.6340 0.6480; neighbours 1 Si at 1.59 Å, 1 Ca at 2.20 Å, 2 Na at 2.31 Å
O ×4 at 0.1424 0.6916 0.0291; neighbours 1 S at 1.50 Å, 1 Hf at 2.13 Å, 1 Na at 2.99 Å
O ×4 at 0.2674 0.4347 0.0330; neighbours 1 Si at 1.67 Å, 1 Hf at 1.99 Å, 1 Na at 2.38 Å
O ×4 at 0.0875 0.3412 0.0176; neighbours 1 S at 1.50 Å, 1 Hf at 2.15 Å, 1 Na at 2.54 Å
O ×4 at 0.3023 0.7948 0.9615; neighbours 1 S at 1.44 Å, 1 Ca at 2.25 Å
O ×4 at 0.2686 0.1426 0.9607; neighbours 1 S at 1.45 Å, 1 Ca at 2.26 Å, 1 Na at 2.57 Å
O ×4 at 0.4545 0.1023 0.9936; neighbours 1 Si at 1.59 Å, 1 Ca at 2.21 Å, 2 Na at 2.24–2.56 Å
O ×4 at 0.3051 0.2227 0.3565; neighbours 1 S at 1.48 Å, 1 Hf at 2.20 Å, 1 Na at 2.89 Å
O ×4 at 0.4248 0.9866 0.3837; neighbours 1 Si at 1.68 Å, 1 Hf at 1.93 Å, 1 Na at 2.44 Å
O ×4 at 0.2418 0.8778 0.3573; neighbours 1 S at 1.48 Å, 1 Hf at 2.23 Å
O ×4 at 0.4024 0.3704 0.4176; neighbours 1 S at 1.46 Å, 2 Na at 2.38–2.82 Å, 1 Ca at 2.53 Å
O ×4 at 0.4713 0.7050 0.4077; neighbours 1 Si at 1.58 Å, 1 Ca at 2.15 Å, 1 Na at 2.21 Å
O ×4 at 0.1301 0.9343 0.4231; neighbours 1 S at 1.45 Å, 1 Ca at 2.39 Å, 1 Na at 2.81 Å
O ×4 at 0.0776 0.1505 0.6001; neighbours 1 S at 1.50 Å, 1 Hf at 2.23 Å, 1 Na at 2.30 Å
O ×4 at 0.0610 0.8278 0.5966; neighbours 1 S at 1.48 Å, 1 Hf at 2.26 Å, 1 Na at 2.56 Å
O ×4 at 0.4079 0.5550 0.6005; neighbours 1 Si at 1.66 Å, 1 Hf at 1.94 Å, 2 Na at 2.77–3.02 Å
O ×4 at 0.0726 0.4079 0.7435; neighbours 1 Si at 1.58 Å, 1 Ca at 2.15 Å, 1 Na at 2.28 Å
O ×4 at 0.1742 0.6880 0.7532; neighbours 1 S at 1.46 Å, 1 Ca at 2.41 Å, 2 Na at 2.45–2.58 Å
O ×4 at 0.2832 0.3817 0.7333; neighbours 1 S at 1.44 Å, 1 Ca at 2.38 Å, 1 Na at 2.64 Å
O ×4 at 0.2548 0.5729 0.9132; neighbours 1 S at 1.50 Å, 1 Hf at 2.14 Å, 1 Na at 2.75 Å
O ×4 at 0.1774 0.3192 0.9137; neighbours 1 S at 1.51 Å, 1 Hf at 2.19 Å, 2 Na at 2.52–2.58 Å
O ×4 at 0.0784 0.5567 0.9224; neighbours 1 Si at 1.65 Å, 1 Hf at 2.01 Å, 2 Na at 2.40–2.45 Å
O ×4 at 0.2086 0.9246 0.0614; neighbours 1 S at 1.45 Å, 1 Na at 2.33 Å, 1 Ca at 2.37 Å
O ×4 at 0.3363 0.1839 0.0804; neighbours 1 Si at 1.60 Å, 1 Ca at 2.22 Å, 3 Na at 2.26–2.95 Å
O ×4 at 0.4473 0.8155 0.0545; neighbours 1 S at 1.44 Å, 1 Ca at 2.36 Å
O ×4 at 0.4100 0.1304 0.2654; neighbours 1 Si at 1.67 Å, 1 Hf at 1.95 Å, 1 Na at 2.30 Å
O ×4 at 0.3732 0.8127 0.2731; neighbours 1 S at 1.48 Å, 1 Hf at 2.09 Å
O ×4 at 0.2401 0.0709 0.2572; neighbours 1 S at 1.49 Å, 1 Hf at 2.20 Å, 2 Na at 2.73–2.98 Å
Volume 268.8 Å³ per formula unit, formation energy -4630 kJ/mol

---

### LiAuAl2
Space group Cm (No. 8), 8 atoms in the conventional cell
Cell: a = 8.676 Å, b = 3.114 Å, c = 6.215 Å, β = 128.41 °
Li ×2 at 0.4534 0.5000 0.7262; neighbours 6 Al at 2.70–2.85 Å, 3 Au at 2.72 Å, 2 Li at 3.11 Å
Al ×2 at 0.2946 0.5000 0.0124; neighbours 3 Au at 2.58–2.81 Å, 3 Al at 2.72–2.81 Å, 3 Li at 2.79–2.85 Å
Al ×2 at 0.1894 0.0000 0.2796; neighbours 3 Au at 2.63 Å, 3 Li at 2.70–2.73 Å, 3 Al at 2.72–2.81 Å
Au ×2 at 0.5625 0.0000 0.4819; neighbours 6 Al at 2.58–2.81 Å, 3 Li at 2.72 Å, 2 Au at 3.11 Å
Volume 65.8 Å³ per formula unit, formation energy -88 kJ/mol

* * *

Z5Zr3Ni16As12 in P-62m (No. 189): Z = Sm, Ho, Er and Tm (±0.05 eV per atom)

compound: Sm5Zr3Ni16As12, Ho5Zr3Ni16As12, Er5Zr3Ni16As12, Tm5Zr3Ni16As12
a (Å): 12.747, 12.697, 12.687, 12.681
c (Å): 3.922, 3.868, 3.859, 3.852
Z–As distance (Å): 2.96, 2.91, 2.91, 2.90
energy of formation (eV per formula unit): -34.83, -34.45, -34.25, -33.88

* * *

Crystal structures of Li2Zr4As3P3O24 (±7 meV/atom)

1) Pc, 507.2 Å³ per formula unit, relative energy 0 meV/atom
   Li: 4 O at 1.98–2.03 Å
   Zr: 6 O at 1.99–2.13 Å
   As: 4 O at 1.65–1.68 Å
   P: 4 O at 1.51–1.55 Å
   O: 0 to 1 P at 1.51–1.55 Å, 1 Zr at 1.99–2.13 Å, 0 to 1 As at 1.65–1.68 Å, 0 to 1 Li at 1.98–2.03 Å
2) R32, 513.9 Å³ per formula unit, relative energy 16 meV/atom
   Li: 3 O at 2.14 Å
   Zr: 6 O at 2.03–2.11 Å
   As: 4 O at 1.66 Å
   P: 4 O at 1.53 Å
   O: 0 to 1 P at 1.53 Å, 1 Zr at 2.03–2.11 Å, 0 to 1 As at 1.66 Å, 0 to 1 Li at 2.14 Å

* * *

Crystal structures of Zr8As5

A) Pmc2_1, 265.0 Å³ per formula unit, energy above the lowest 19 meV/atom
   Zr: 3 to 5 As at 2.67–3.09 Å, 8 to 10 Zr at 2.99–3.80 Å
   As: 7 to 9 Zr at 2.67–3.09 Å
B) P2/m, 265.8 Å³ per formula unit, energy above the lowest 0 meV/atom
   Zr: 3 to 5 As at 2.66–3.07 Å, 8 to 13 Zr at 2.99–4.36 Å
   As: 7 to 9 Zr at 2.66–3.07 Å

* * *

EZr2As3O12 in R-3c (No. 167): E = Li, Na and K (±0.7 kcal/mol per atom)

- LiZr2As3O12: a 9.156 Å, c 22.021 Å, volume per formula unit 266.5 Å³, formation energy -979 kcal/mol
- NaZr2As3O12: a 9.162 Å, c 22.921 Å, volume per formula unit 277.7 Å³, formation energy -984 kcal/mol
- KZr2As3O12: a 9.089 Å, c 24.324 Å, volume per formula unit 290.0 Å³, formation energy -993 kcal/mol

* * *

Crystal structures of ZrAs2O10 (±8 kJ/mol)

a) P1, 219.5 Å³ per formula unit, relative energy 0.0 kJ/mol
   Zr: 6 O at 2.01–2.14 Å
   As: 2 to 4 O at 1.66 Å
   O: 0 to 1 As at 1.66 Å, 0 to 1 Zr at 2.01–2.14 Å, 0 to 1 O at 1.21 Å
b) P2_1, 201.5 Å³ per formula unit, relative energy 80.8 kJ/mol
   Zr: 6 O at 2.02–2.14 Å
   As: 4 O at 1.64–1.75 Å
   O: 0 to 1 As at 1.64–1.75 Å, 0 to 1 Zr at 2.02–2.14 Å, 0 to 1 O at 1.18 Å